# Crystal structure (calculated, from a machine-learned potential, ±3 kJ/mol per atom)

Li4Mn3O7
Space group P-1 (No. 2), 28 atoms in the conventional cell
Cell: a = 2.934 Å, b = 6.349 Å, c = 13.458 Å, α = 84.27 °, β = 87.99 °, γ = 77.03 °
Li ×2; neighbours 6 O at 2.07–2.20 Å
Li ×2; neighbours 5 O at 2.06–2.09 Å
Li ×2; neighbours 6 O at 1.97–2.34 Å
Li ×1; neighbours 6 O at 2.07–2.21 Å
Li ×1; neighbours 6 O at 2.03–2.09 Å
Mn ×2; neighbours 6 O at 1.78–2.01 Å
Mn ×2; neighbours 6 O at 1.90–2.25 Å, 2 Mn at 2.79–2.81 Å
Mn ×2; neighbours 6 O at 1.89–2.27 Å, 1 Mn at 2.79 Å
O ×2; neighbours 2 Mn at 1.91 Å, 4 Li at 2.03–2.20 Å
O ×2; neighbours 3 Mn at 1.94–2.01 Å, 2 Li at 2.08 Å
O ×2; neighbours 3 Mn at 1.92–2.25 Å, 3 Li at 2.06–2.09 Å
O ×2; neighbours 1 Mn at 1.78 Å, 5 Li at 1.97–2.09 Å
O ×2; neighbours 3 Mn at 1.92–2.27 Å, 3 Li at 2.06–2.21 Å
O ×2; neighbours 3 Mn at 1.90–2.20 Å, 3 Li at 2.07–2.34 Å
O ×2; neighbours 3 Mn at 1.89–2.16 Å, 3 Li at 2.08–2.13 Å
Volume 121.5 Å³ per formula unit, formation energy -2928 kJ/mol


# Crystal structures

### LiMnO3
Space group Pnma (No. 62), 20 atoms in the conventional cell
Cell: a = 4.866 Å, b = 7.216 Å, c = 4.848 Å
Li ×4 at 0.5437 0.2500 0.5301; neighbours 6 O at 1.90–2.32 Å
Mn ×4 at 0.5000 0.0000 0.0000; neighbours 6 O at 1.87 Å
O ×4 at 0.0561 0.7500 0.4084; neighbours 2 Mn at 1.88 Å, 2 Li at 1.90–1.97 Å
O ×8 at 0.8457 0.4477 0.1512; neighbours 2 Mn at 1.87 Å, 2 Li at 1.93–2.32 Å
Volume 42.6 Å³ per formula unit, formation energy -784 kJ/mol

### LiMn2O4
Space group P-1 (No. 2), 7 atoms in the conventional cell
Cell: a = 2.905 Å, b = 5.013 Å, c = 5.082 Å, α = 108.51 °, β = 90.66 °, γ = 93.46 °
Li ×1 at 0.0000 0.0000 0.0000; neighbours 6 O at 2.09–2.15 Å
Mn ×1 at 0.0000 0.5000 0.5000; neighbours 6 O at 1.90–2.19 Å
Mn ×1 at 0.5000 0.0000 0.5000; neighbours 6 O at 1.88–1.93 Å
O ×2 at 0.9762 0.7762 0.2982; neighbours 3 Mn at 1.91–1.97 Å, 1 Li at 2.15 Å
O ×2 at 0.5385 0.2371 0.2780; neighbours 3 Mn at 1.88–2.19 Å, 2 Li at 2.09–2.12 Å
Volume 70.0 Å³ per formula unit, formation energy -1375 kJ/mol

### Li7Mn5O12
Space group P-1 (No. 2), 24 atoms in the conventional cell
Cell: a = 5.178 Å, b = 5.854 Å, c = 7.620 Å, α = 76.06 °, β = 74.71 °, γ = 69.83 °
Li ×1 at 0.5000 0.5000 0.5000; neighbours 6 O at 2.03–2.12 Å
Li ×1 at 0.0000 0.0000 0.0000; neighbours 6 O at 2.06–2.38 Å
Li ×1 at 0.0000 0.5000 0.0000; neighbours 6 O at 2.01–2.21 Å
Li ×2 at 0.4862 0.1744 0.8394; neighbours 6 O at 2.04–2.16 Å
Li ×2 at 0.9852 0.3293 0.6692; neighbours 6 O at 2.06–2.46 Å
Mn ×1 at 0.5000 0.0000 0.5000; neighbours 6 O at 1.92–2.18 Å, 2 Mn at 2.82 Å
Mn ×2 at 0.4995 0.6661 0.8352; neighbours 6 O at 1.89–1.93 Å, 2 Mn at 2.78–2.82 Å
Mn ×2 at 0.9993 0.8299 0.6702; neighbours 6 O at 1.90–2.21 Å
O ×2 at 0.7199 0.3446 0.9230; neighbours 2 Mn at 1.89 Å, 4 Li at 2.06–2.21 Å
O ×2 at 0.7257 0.6756 0.5896; neighbours 3 Mn at 1.92–2.19 Å, 3 Li at 2.06–2.14 Å
O ×2 at 0.2643 0.1846 0.1031; neighbours 2 Mn at 1.90–1.93 Å, 4 Li at 2.01–2.38 Å
O ×2 at 0.2649 0.5328 0.7564; neighbours 2 Mn at 1.90–1.93 Å, 4 Li at 2.01–2.46 Å
O ×2 at 0.7283 0.0084 0.2519; neighbours 3 Mn at 1.93–2.21 Å, 3 Li at 2.06–2.11 Å
O ×2 at 0.2254 0.8456 0.4238; neighbours 3 Mn at 1.93–2.18 Å, 3 Li at 2.07–2.16 Å
Volume 206.3 Å³ per formula unit, formation energy -5051 kJ/mol

### LiMnO2
Space group Pnma (No. 62), 16 atoms in the conventional cell
Cell: a = 9.845 Å, b = 2.800 Å, c = 5.188 Å
Li ×4 at 0.6049 0.7500 0.0987; neighbours 6 O at 2.03–2.26 Å
Mn ×4 at 0.6322 0.2500 0.6025; neighbours 6 O at 1.91–2.33 Å, 2 Mn at 2.80 Å
O ×4 at 0.7386 0.7500 0.4527; neighbours 3 Mn at 1.91–2.22 Å, 3 Li at 2.22–2.26 Å
O ×4 at 0.5190 0.7500 0.7433; neighbours 3 Mn at 1.93–2.33 Å, 3 Li at 2.03 Å
Volume 35.8 Å³ per formula unit, formation energy -844 kJ/mol